Relaxed crystal structures (computed, ±3 kJ/mol per atom)

### W3Te4Se2
Space group P-6m2 (No. 187), 9 atoms in the conventional cell
Cell: a = 3.430 Å, c = 29.726 Å
Te ×2 at 0.6667 0.3333 0.7118; neighbours 3 W at 2.70 Å
Te ×2 at 0.6667 0.3333 0.1646; neighbours 3 W at 2.70 Å
W ×2 at 0.3333 0.6667 0.7735; neighbours 6 Te at 2.70 Å, 6 W at 3.43 Å
W ×1 at 0.6667 0.3333 0.0000; neighbours 6 Se at 2.56 Å
Se ×2 at 0.3333 0.6667 0.0545; neighbours 3 W at 2.56 Å
Volume 303.0 Å³ per formula unit, formation energy -210 kJ/mol

### W3Te2Se4
Space group P-6m2 (No. 187), 9 atoms in the conventional cell
Cell: a = 3.351 Å, c = 29.834 Å
Te ×2 at 0.0000 0.0000 0.0627; neighbours 3 W at 2.69 Å
W ×2 at 0.0000 0.0000 0.7722; neighbours 6 Se at 2.54 Å
W ×1 at 0.3333 0.6667 0.0000; neighbours 6 Te at 2.69 Å, 6 W at 3.35 Å
Se ×2 at 0.3333 0.6667 0.7170; neighbours 3 W at 2.54 Å
Se ×2 at 0.3333 0.6667 0.1726; neighbours 3 W at 2.54 Å
Volume 290.1 Å³ per formula unit, formation energy -358 kJ/mol